# Reactions of solids, 0 K (computed, from a machine-learned potential)

2 Cs2S + ZrBr4 -> 4 CsBr + ZrS2   -7.10 ± 0.3 eV
4 AlCl3 + 3 ZrF4 -> 4 AlF3 + 3 ZrCl4   -4.42 ± 0.2 eV
3 K2Se + 2 ScI3 -> 6 KI + Sc2Se3   -8.38 ± 0.5 eV


# Mixtures of solids and their lowest-energy products at 0 K

Cs2S + Ac2S3: no products of lower energy found
3 PbO2 + 4 Fe ⟶ 3 Pb + 2 Fe2O3   -202 ± 6 kcal/mol
FeCl2 + BaCl2: no products of lower energy found
2 LaI3 + 3 Eu ⟶ 2 La + 3 EuI2   -78 ± 5 kcal/mol


# Crystal structures of Cs2S (±7 meV/atom)

1) Pnma, 115.9 Å³ per formula unit, relative energy 0 meV/atom
   Cs: 5 S at 3.48–3.96 Å
   Cs: 4 S at 3.36–3.44 Å
   S: 9 Cs at 3.36–3.96 Å
2) P6_3/mmc, 108.8 Å³ per formula unit, relative energy 41 meV/atom
   Cs: 6 S at 3.82 Å
   Cs: 5 S at 3.32–3.80 Å
   S: 11 Cs at 3.32–3.82 Å


# Relaxed crystal structures (±3 kJ/mol per atom)

### CsTmS2
Space group P6_3/mmc (No. 194), 8 atoms in the conventional cell
Cell: a = 4.023 Å, c = 15.836 Å
Cs ×2; neighbours 6 S at 3.43 Å
Tm ×2; neighbours 6 S at 2.73 Å
S ×4; neighbours 3 Tm at 2.73 Å, 3 Cs at 3.43 Å
Volume 111.0 Å³ per formula unit, formation energy −829 kJ/mol
Same arrangement of atoms: CsPrS2, CsDyS2, TlScO2, CsNdS2

---

### CsTmS2
Space group R-3m (No. 166), 12 atoms in the conventional cell
Cell: a = 4.025 Å, c = 23.805 Å
Cs ×3; neighbours 6 S at 3.44 Å
Tm ×3; neighbours 6 S at 2.73 Å
S ×6; neighbours 3 Tm at 2.73 Å, 3 Cs at 3.44 Å
Volume 111.3 Å³ per formula unit, formation energy −828 kJ/mol
Same arrangement of atoms: CsLuS2, RbTbS2, RbTmS2

---

### CsV5S8
Space group C2/m (No. 12), 28 atoms in the conventional cell
Cell: a = 17.670 Å, b = 3.349 Å, c = 8.621 Å, β = 103.99 °
Cs ×2; neighbours 10 S at 3.32–3.38 Å
V ×2; neighbours 6 S at 2.40 Å
V ×4; neighbours 6 S at 2.29–2.57 Å
V ×4; neighbours 6 S at 2.30–2.51 Å
S ×4; neighbours 4 V at 2.29–2.51 Å, 1 Cs at 3.38 Å
S ×4; neighbours 3 V at 2.33–2.40 Å, 2 Cs at 3.32 Å
S ×4; neighbours 3 V at 2.30–2.36 Å, 2 Cs at 3.35 Å
S ×4; neighbours 5 V at 2.48–2.57 Å
Volume 247.5 Å³ per formula unit, formation energy −1577 kJ/mol

---

### Cs2Zn3S4
Space group Ibam (No. 72), 36 atoms in the conventional cell
Cell: a = 5.794 Å, b = 11.250 Å, c = 13.822 Å
Cs ×8; neighbours 8 S at 3.50–3.66 Å
Zn ×4; neighbours 4 S at 2.37 Å
Zn ×8; neighbours 4 S at 2.33–2.43 Å
S ×16; neighbours 3 Zn at 2.33–2.43 Å, 4 Cs at 3.50–3.66 Å
Volume 225.2 Å³ per formula unit, formation energy −1071 kJ/mol


# Mixtures of solids and their lowest-energy products at 0 K

Cs2S + PbS2 ⟶ 2 CsS + PbS   -0.98 ± 0.14 eV
Yb2O3 + Cr: no products of lower energy found
CaI2 + Ba ⟶ Ca + BaI2   -0.76 ± 0.08 eV
Yb2S3 + Na2S ⟶ 2 NaYbS2   -1.65 ± 0.18 eV
CdF2 + TlF3: no products of lower energy found
AcCl3 + Pd: no products of lower energy found
CO2 + Pu ⟶ C + PuO2   -6.39 ± 0.08 eV
AsCl3 + ErCl3: no products of lower energy found


# Median bond lengths in relaxed crystals

bond: Cs–S, Cs–S, Cs–S, Cs–S, Cs–S, Cs–S
neighbours: 5, 6, 7, 8, 9, 10
average length, median (Å): 3.60, 3.46, 3.56, 3.63, 3.59, 3.70
average length, middle 80% (Å): 3.56–3.72, 3.41–3.64, 3.48–3.66, 3.53–3.71, 3.48–3.76, 3.51–3.86
crystals: 4, 40, 16, 49, 17, 17
example: Cs4Au6S5, CsNb2S4, Cs3BS3, CsEuAsS3, Cs2MoS4, Cs3Ag2Sb3S8


# Reactions of solids, 0 K

Cs2S + BaBr2 -> 2 CsBr + BaS   -165 ± 13 kJ/mol
4 GaBr3 + 3 ZrCl4 -> 4 GaCl3 + 3 ZrBr4   280 ± 20 kJ/mol
3 CsCl + ScI3 -> 3 CsI + ScCl3   -162 ± 7 kJ/mol
2 ScI3 + Nd2O3 -> Sc2O3 + 2 NdI3   -301 ± 20 kJ/mol
3 BeI2 + Sr3N2 -> Be3N2 + 3 SrI2   -1388 ± 50 kJ/mol
2 NaI + Rb2O -> Na2O + 2 RbI   -177 ± 11 kJ/mol
2 SrCl2 + ZrSe2 -> 2 SrSe + ZrCl4   208 ± 30 kJ/mol
4 YN + 3 HfTe2 -> 2 Y2Te3 + Hf3N4   -467 ± 60 kJ/mol


# Median bond lengths in relaxed crystals

- Cs(I)–S: neighbours 6, average length, median 3.47 Å, average length, middle 80% 3.41–3.82 Å, crystals 7, example CsLuS2
- Cs(I)–S: neighbours 8, average length, median 3.58 Å, average length, middle 80% 3.54–3.64 Å, crystals 4, example CsAg7S4


# Relaxed crystal structure (±0.03 eV per atom)

CsPSO2
Space group P2_1/c (No. 14), 60 atoms in the conventional cell
Cell: a = 13.081 Å, b = 8.276 Å, c = 12.810 Å, β = 91.88 °
Cs ×4; neighbours 5 O at 3.06–3.45 Å, 5 S at 3.54–3.90 Å
Cs ×4; neighbours 4 O at 3.03–3.86 Å, 4 S at 3.53–3.59 Å
Cs ×4; neighbours 5 O at 2.96–4.04 Å, 5 S at 3.72–4.24 Å
P ×4; neighbours 3 O at 1.48–1.62 Å, 1 S at 1.95 Å
P ×4; neighbours 3 O at 1.48–1.63 Å, 1 S at 1.95 Å
P ×4; neighbours 3 O at 1.48–1.62 Å, 1 S at 1.96 Å
S ×4; neighbours 1 P at 1.95 Å, 5 Cs at 3.54–4.24 Å
S ×4; neighbours 1 P at 1.96 Å, 5 Cs at 3.54–3.82 Å
S ×4; neighbours 1 P at 1.95 Å, 4 Cs at 3.53–3.90 Å
O ×4; neighbours 2 P at 1.62 Å, 1 Cs at 3.35 Å
O ×4; neighbours 2 P at 1.62 Å, 2 Cs at 3.37–3.45 Å
O ×4; neighbours 1 P at 1.48 Å, 3 Cs at 2.96–3.07 Å
O ×4; neighbours 2 P at 1.61 Å, 2 Cs at 3.86–4.04 Å
O ×4; neighbours 1 P at 1.48 Å, 3 Cs at 3.05–3.14 Å
O ×4; neighbours 1 P at 1.48 Å, 3 Cs at 3.03–3.19 Å
Volume 115.5 Å³ per formula unit, formation energy -9.95 eV per formula unit


# CsGS2 in P6_3/mmc (No. 194): G = Pr, Nd, Tb, Dy, Ho, Tm and Lu (±3 kJ/mol per atom)

CsPrS2: a 4.205 Å; c 15.942 Å; formation energy -821 kJ/mol. CsNdS2: a 4.177 Å; c 15.939 Å; formation energy -822 kJ/mol. CsTbS2: a 4.071 Å; c 15.919 Å; formation energy -826 kJ/mol. CsDyS2: a 4.070 Å; c 15.868 Å; formation energy -832 kJ/mol. CsHoS2: a 4.054 Å; c 15.860 Å; formation energy -832 kJ/mol. CsTmS2: a 4.023 Å; c 15.836 Å; formation energy -829 kJ/mol. CsLuS2: a 3.973 Å; c 15.876 Å; formation energy -824 kJ/mol.